# Crystal structures (computed, machine-learned potential, ±0.05 eV per atom)

### CoFe5P6O24
Space group R3 (No. 146), 108 atoms in the conventional cell
Cell: a = 8.517 Å, c = 19.935 Å
Fe ×3 at 0.3333 0.6667 0.6654; neighbours 6 O at 2.04–2.06 Å
Fe ×3 at 0.3333 0.6667 0.0205; neighbours 6 O at 1.89–2.09 Å
Fe ×3 at 0.3333 0.6667 0.1669; neighbours 6 O at 2.04 Å
Fe ×3 at 0.3333 0.6667 0.8123; neighbours 6 O at 1.89–2.08 Å
Fe ×3 at 0.3333 0.6667 0.3130; neighbours 6 O at 1.89–2.09 Å
Co ×3 at 0.3333 0.6667 0.5200; neighbours 6 O at 1.88–2.08 Å
P ×9 at 0.3690 0.0356 0.0838; neighbours 4 O at 1.50–1.55 Å
P ×9 at 0.7018 0.0001 0.2497; neighbours 4 O at 1.51–1.55 Å
O ×9 at 0.3191 0.8574 0.3551; neighbours 1 P at 1.50 Å, 1 Fe at 1.89 Å
O ×9 at 0.1778 0.0113 0.0715; neighbours 1 P at 1.55 Å, 2 Fe at 2.06–2.08 Å
O ×9 at 0.4617 0.1404 0.1466; neighbours 1 P at 1.51 Å, 1 Co at 1.88 Å
O ×9 at 0.3431 0.8436 0.0954; neighbours 1 P at 1.55 Å, 2 Fe at 2.04–2.09 Å
O ×9 at 0.8067 0.0113 0.1873; neighbours 1 P at 1.51 Å, 1 Fe at 1.89 Å
O ×9 at 0.6768 0.1668 0.2611; neighbours 1 P at 1.55 Å, 1 Fe at 2.04 Å, 1 Co at 2.08 Å
O ×9 at 0.5097 0.8338 0.2384; neighbours 1 P at 1.55 Å, 2 Fe at 2.04–2.09 Å
O ×9 at 0.5261 0.8714 0.9787; neighbours 1 P at 1.51 Å, 1 Fe at 1.89 Å
Volume 417.5 Å³ per formula unit, formation energy -76.63 eV per formula unit
Same arrangement of atoms: Fe5WP6O24, Ni5NbP6O24, Fe5SnP6O24, Fe5VP6O24

---

### Mg6CoSnO8
Space group P4/mmm (No. 123), 16 atoms in the conventional cell
Cell: a = 4.299 Å, c = 8.707 Å
Mg ×1 at 0.5000 0.5000 0.5000; neighbours 6 O at 2.06–2.15 Å
Mg ×1 at 0.0000 0.0000 0.5000; neighbours 6 O at 2.05–2.15 Å
Mg ×4 at 0.5000 0.0000 0.2603; neighbours 6 O at 2.09–2.27 Å
Co ×1 at 0.5000 0.5000 0.0000; neighbours 6 O at 2.15–2.29 Å
Sn ×1 at 0.0000 0.0000 0.0000; neighbours 6 O at 2.15–2.30 Å
O ×2 at 0.5000 0.5000 0.2629; neighbours 5 Mg at 2.06–2.15 Å, 1 Co at 2.29 Å
O ×2 at 0.0000 0.0000 0.2644; neighbours 5 Mg at 2.05–2.15 Å, 1 Sn at 2.30 Å
O ×2 at 0.5000 0.0000 0.0000; neighbours 2 Co at 2.15 Å, 2 Sn at 2.15 Å, 2 Mg at 2.27 Å
O ×2 at 0.5000 0.0000 0.5000; neighbours 6 Mg at 2.09–2.15 Å
Volume 160.9 Å³ per formula unit, formation energy -39.51 eV per formula unit
Same arrangement of atoms: Mg6ZnFeO8, Mg6NiNbO8, CaMg6FeO8, SrMg6TiO8

---

### Cr3Pt
Space group Cmcm (No. 63), 16 atoms in the conventional cell
Cell: a = 5.496 Å, b = 8.931 Å, c = 4.259 Å
Cr ×8 at 0.2565 0.4079 0.2500; neighbours 8 Cr at 2.44–2.82 Å, 4 Pt at 2.56–2.68 Å
Cr ×4 at 0.5000 0.1315 0.2500; neighbours 10 Cr at 2.44–3.17 Å, 4 Pt at 2.77–2.78 Å
Pt ×4 at 0.5000 0.3320 0.7500; neighbours 12 Cr at 2.56–2.78 Å
Volume 52.3 Å³ per formula unit, formation energy -0.16 eV per formula unit

---

### Li4Co2MnO7
Space group C2 (No. 5), 56 atoms in the conventional cell
Cell: a = 4.859 Å, b = 19.720 Å, c = 4.942 Å, β = 108.76 °
Li ×2 at 0.5000 0.4214 0.0000; neighbours 6 O at 1.99–2.18 Å
Li ×2 at 0.0000 0.3484 0.0000; neighbours 6 O at 1.97–2.28 Å
Li ×2 at 0.5000 0.2862 0.0000; neighbours 6 O at 2.07–2.13 Å
Li ×2 at 0.0000 0.2186 0.0000; neighbours 6 O at 1.95–2.18 Å
Li ×2 at 0.5000 0.1473 0.0000; neighbours 6 O at 2.05–2.14 Å
Li ×2 at 0.0000 0.0762 0.0000; neighbours 6 O at 2.02–2.14 Å
Li ×2 at 0.5000 0.0009 0.0000; neighbours 6 O at 1.99–2.09 Å
Li ×2 at 0.5000 0.3520 0.5000; neighbours 6 O at 1.94–2.12 Å
Mn ×2 at 0.5000 0.4996 0.5000; neighbours 6 O at 1.86–1.94 Å
Mn ×2 at 0.0000 0.4252 0.5000; neighbours 6 O at 1.83–1.99 Å
Co ×2 at 0.0000 0.2858 0.5000; neighbours 6 O at 1.92–1.94 Å
Co ×2 at 0.5000 0.2152 0.5000; neighbours 6 O at 1.89–1.95 Å
Co ×2 at 0.0000 0.1438 0.5000; neighbours 6 O at 1.89–1.93 Å
Co ×2 at 0.5000 0.0721 0.5000; neighbours 6 O at 1.89–1.95 Å
O ×4 at 0.7455 0.0002 0.7222; neighbours 2 Mn at 1.90–1.99 Å, 1 Co at 1.95 Å, 3 Li at 2.09–2.18 Å
O ×4 at 0.7481 0.4348 0.7246; neighbours 2 Mn at 1.86–1.91 Å, 4 Li at 1.99–2.28 Å
O ×4 at 0.2203 0.3593 0.7296; neighbours 1 Mn at 1.83 Å, 1 Co at 1.94 Å, 4 Li at 1.97–2.13 Å
O ×4 at 0.7473 0.2815 0.7283; neighbours 2 Co at 1.89–1.92 Å, 4 Li at 1.94–2.07 Å
O ×4 at 0.2366 0.2140 0.7157; neighbours 3 Co at 1.89–1.92 Å, 3 Li at 2.05–2.12 Å
O ×4 at 0.7380 0.1415 0.7176; neighbours 3 Co at 1.89–1.95 Å, 3 Li at 2.02–2.18 Å
O ×4 at 0.2396 0.0719 0.7204; neighbours 2 Co at 1.92–1.93 Å, 1 Mn at 1.94 Å, 3 Li at 2.07–2.14 Å
Volume 112.1 Å³ per formula unit, formation energy -27.03 eV per formula unit


# Polymorphs of Co2FeO6 (±6 kJ/mol)

A) Cmce, 89.9 Å³ per formula unit, relative energy 0.0 kJ/mol; a = 8.424 Å, b = 4.845 Å, c = 8.815 Å
   Fe (0.500, 0.500, 0.000): 6 O at 1.86 Å
   Co (0.667, 0.000, 0.000): 6 O at 1.87 Å
   O (0.500, 0.332, 0.607): 1 Fe at 1.86 Å, 2 Co at 1.88 Å
   O (0.666, 0.334, 0.893): 1 Fe at 1.87 Å, 2 Co at 1.87 Å
B) C2/m, 89.2 Å³ per formula unit, relative energy 4.0 kJ/mol; a = 11.927 Å, b = 2.804 Å, c = 5.428 Å, β = 100.6 °
   Fe (0.500, 0.000, 0.500): 6 O at 1.85–1.88 Å
   Co (0.167, 0.000, 0.835): 6 O at 1.85–1.91 Å
   O (0.157, 0.500, 0.601): 1 Fe at 1.85 Å, 2 Co at 1.88 Å
   O (0.495, 0.500, 0.269): 2 Fe at 1.88 Å, 1 Co at 1.91 Å
   O (0.324, 0.000, 0.936): 3 Co at 1.85 Å


# Polymorphs of Li3CoMnFeP3O12 (±14 kJ/mol)

a) Pm, 214.9 Å³ per formula unit, relative energy 0.0 kJ/mol; a = 10.257 Å, b = 5.971 Å, c = 14.035 Å, β = 90.1 °
   Li: 6 O at 2.06–2.20 Å
   Mn: 6 O at 2.10–2.25 Å
   Fe: 6 O at 2.05–2.22 Å
   Co: 6 O at 2.06–2.20 Å
   P: 4 O at 1.52–1.56 Å
   O: 1 P at 1.52–1.56 Å, 1 to 2 Li at 2.06–2.20 Å, 0 to 2 Mn at 2.10–2.25 Å, 0 to 1 Fe at 2.05–2.22 Å, 0 to 2 Co at 2.06–2.20 Å

b) Pmn2_1, 215.0 Å³ per formula unit, relative energy 1.1 kJ/mol; a = 5.973 Å, b = 10.255 Å, c = 14.039 Å
   Li: 6 O at 2.04–2.19 Å
   Mn: 6 O at 2.10–2.25 Å
   Fe: 6 O at 2.05–2.22 Å
   Co: 6 O at 2.06–2.19 Å
   P: 4 O at 1.52–1.55 Å
   O: 1 P at 1.52–1.55 Å, 0 to 1 Co at 2.06–2.19 Å, 1 to 2 Li at 2.04–2.19 Å, 0 to 1 Mn at 2.10–2.25 Å, 0 to 1 Fe at 2.05–2.22 Å


# Co2Fe3XP6O24, X = V, Cr, Ni and Cu, space group R3 (No. 146) (±3 kJ/mol per atom)

compound       a (Å)  c (Å)   energy of formation (kJ/mol)
Co2Fe3VP6O24   8.491  20.334  -7654
Co2Fe3CrP6O24  8.468  20.214  -7400
Co2Fe3NiP6O24  8.436  20.087  -6930
Co2Fe3CuP6O24  8.493  19.815  -6789


# Crystal structures (±0.05 eV per atom)

TiFeCoSb
Space group F-43m (No. 216), 16 atoms in the conventional cell
Cell: a = 6.054 Å
Ti ×4 at 0.7500 0.2500 0.2500; neighbours 4 Co at 2.62 Å, 4 Fe at 2.62 Å, 6 Sb at 3.03 Å
Fe ×4 at 0.5000 0.5000 0.0000; neighbours 4 Ti at 2.62 Å, 4 Sb at 2.62 Å, 6 Co at 3.03 Å
Co ×4 at 0.5000 0.5000 0.5000; neighbours 4 Sb at 2.62 Å, 4 Ti at 2.62 Å, 6 Fe at 3.03 Å
Sb ×4 at 0.7500 0.7500 0.2500; neighbours 4 Co at 2.62 Å, 4 Fe at 2.62 Å, 6 Ti at 3.03 Å
Volume 55.5 Å³ per formula unit, formation energy -1.38 eV per formula unit

---

CoFe2Se4
Space group Cm (No. 8), 14 atoms in the conventional cell
Cell: a = 12.289 Å, b = 3.498 Å, c = 6.088 Å, β = 117.38 °
Fe ×2 at 0.0004 0.5000 0.4988; neighbours 6 Se at 2.39–2.48 Å
Fe ×2 at 0.2610 0.5000 0.8013; neighbours 6 Se at 2.39–2.57 Å
Co ×2 at 0.2385 0.0000 0.2021; neighbours 6 Se at 2.37–2.52 Å
Se ×2 at 0.1117 0.5000 0.9519; neighbours 2 Co at 2.37 Å, 2 Fe at 2.40–2.45 Å
Se ×2 at 0.3902 0.0000 0.0576; neighbours 3 Fe at 2.39 Å, 1 Co at 2.40 Å
Se ×2 at 0.1370 0.0000 0.4726; neighbours 4 Fe at 2.48–2.57 Å, 1 Co at 2.48 Å
Se ×2 at 0.3613 0.5000 0.5157; neighbours 3 Fe at 2.48–2.55 Å, 2 Co at 2.52 Å
Volume 116.2 Å³ per formula unit, formation energy -2.31 eV per formula unit

---

Co2FeSe4
Space group Cm (No. 8), 14 atoms in the conventional cell
Cell: a = 12.103 Å, b = 3.505 Å, c = 6.047 Å, β = 117.20 °
Fe ×2 at 0.2606 0.0000 0.3029; neighbours 6 Se at 2.39–2.58 Å
Co ×2 at 0.0049 0.0000 0.0008; neighbours 6 Se at 2.37–2.47 Å
Co ×2 at 0.2355 0.5000 0.6979; neighbours 6 Se at 2.36–2.53 Å
Se ×2 at 0.3912 0.5000 0.5610; neighbours 2 Co at 2.37 Å, 2 Fe at 2.40 Å
Se ×2 at 0.1083 0.0000 0.4508; neighbours 3 Co at 2.36–2.42 Å, 1 Fe at 2.39 Å
Se ×2 at 0.1351 0.5000 0.9732; neighbours 3 Co at 2.41–2.47 Å, 2 Fe at 2.57 Å
Se ×2 at 0.3642 0.0000 0.0133; neighbours 4 Co at 2.47–2.53 Å, 1 Fe at 2.58 Å
Volume 114.1 Å³ per formula unit, formation energy -2.49 eV per formula unit

---

FeCoSi2
Space group P2_1 (No. 4), 8 atoms in the conventional cell
Cell: a = 4.439 Å, b = 4.440 Å, c = 4.443 Å, β = 90.26 °
Fe ×2 at 0.6397 0.3605 0.3867; neighbours 7 Si at 2.27–2.47 Å, 4 Co at 2.72–2.74 Å, 2 Fe at 2.74 Å
Co ×2 at 0.8630 0.6374 0.8906; neighbours 7 Si at 2.29–2.49 Å, 2 Co at 2.71 Å, 4 Fe at 2.72–2.74 Å
Si ×2 at 0.1583 0.3429 0.5892; neighbours 3 Co at 2.29–2.49 Å, 4 Fe at 2.32–2.47 Å
Si ×2 at 0.3435 0.6591 0.0942; neighbours 3 Fe at 2.27–2.47 Å, 4 Co at 2.31–2.49 Å
Volume 43.8 Å³ per formula unit, formation energy -1.82 eV per formula unit

---

Fe3Co3Si2
Space group R3m (No. 160), 24 atoms in the conventional cell
Cell: a = 3.969 Å, c = 19.455 Å
Fe ×3 at 0.3333 0.6667 0.0415; neighbours 4 Fe at 2.42 Å, 4 Si at 2.42 Å, 6 Co at 2.82 Å
Fe ×3 at 0.0000 0.0000 0.2506; neighbours 1 Fe at 2.42 Å, 7 Co at 2.42 Å, 6 Si at 2.81 Å
Fe ×3 at 0.6667 0.3333 0.0829; neighbours 3 Fe at 2.43 Å, 5 Co at 2.44 Å, 6 Si at 2.79 Å
Co ×3 at 0.3333 0.6667 0.2906; neighbours 7 Fe at 2.42–2.82 Å, 4 Si at 2.42–2.44 Å, 3 Co at 2.79 Å
Co ×3 at 0.0000 0.0000 0.1261; neighbours 4 Si at 2.42–2.44 Å, 7 Fe at 2.42–2.82 Å, 3 Co at 2.80 Å
Co ×3 at 0.6667 0.3333 0.2085; neighbours 4 Fe at 2.43 Å, 4 Si at 2.44 Å, 6 Co at 2.79 Å
Si ×3 at 0.0000 0.0000 0.0008; neighbours 9 Fe at 2.42–2.81 Å, 5 Co at 2.44 Å
Si ×3 at 0.3333 0.6667 0.1659; neighbours 7 Co at 2.42–2.44 Å, 7 Fe at 2.42–2.82 Å
Volume 88.5 Å³ per formula unit, formation energy -2.73 eV per formula unit

---

FeCo2Si
Space group Fm-3m (No. 225), 16 atoms in the conventional cell
Cell: a = 5.623 Å
Fe ×4 at 0.5000 0.5000 0.0000; neighbours 8 Co at 2.43 Å, 6 Si at 2.81 Å
Co ×8 at 0.7500 0.7500 0.2500; neighbours 4 Si at 2.43 Å, 4 Fe at 2.43 Å, 6 Co at 2.81 Å
Si ×4 at 0.0000 0.0000 0.5000; neighbours 8 Co at 2.43 Å, 6 Fe at 2.81 Å
Volume 44.4 Å³ per formula unit, formation energy -1.40 eV per formula unit


# Polymorphs of MgCo2FeO6 (±1.5 kcal/mol)

A) Cm, 101.1 Å³ per formula unit, energy above the lowest 9.1 kcal/mol; a = 13.923 Å, b = 2.857 Å, c = 5.358 Å, β = 108.5 °
   Mg: 6 O at 2.03–2.17 Å
   Fe: 6 O at 1.88–2.08 Å
   Co: 6 O at 1.85–1.97 Å
   O: 1 to 3 Co at 1.85–1.97 Å, 0 to 2 Fe at 1.88–2.08 Å, 0 to 2 Mg at 2.03–2.17 Å
B) Cm, 102.9 Å³ per formula unit, energy above the lowest 6.7 kcal/mol; a = 14.797 Å, b = 2.817 Å, c = 5.155 Å, β = 106.8 °
   Mg: 6 O at 2.05–2.15 Å
   Fe: 6 O at 1.88–2.20 Å
   Co: 6 O at 1.87–1.93 Å
   O: 1 to 3 Co at 1.87–1.93 Å, 0 to 2 Fe at 1.88–2.20 Å, 0 to 2 Mg at 2.05–2.15 Å
C) C2/m, 101.2 Å³ per formula unit, energy above the lowest 2.2 kcal/mol; a = 10.774 Å, b = 2.812 Å, c = 7.044 Å, β = 108.4 °
   Mg: 6 O at 2.08 Å
   Fe: 6 O at 1.89–2.10 Å
   Co: 6 O at 1.87–1.95 Å
   O: 1 to 3 Co at 1.87–1.95 Å, 0 to 2 Mg at 2.08 Å, 0 to 2 Fe at 1.89–2.10 Å
D) C2/m, 100.3 Å³ per formula unit, energy above the lowest 0.0 kcal/mol; a = 12.217 Å, b = 2.861 Å, c = 5.919 Å, β = 104.2 °
   Mg: 6 O at 2.04–2.08 Å
   Fe: 6 O at 1.96–2.04 Å
   Co: 6 O at 1.86–1.94 Å
   O: 1 to 3 Co at 1.86–1.94 Å, 0 to 2 Fe at 1.96–2.04 Å, 0 to 2 Mg at 2.04–2.08 Å
E) Cm, 96.9 Å³ per formula unit, energy above the lowest 2.6 kcal/mol; a = 12.415 Å, b = 2.846 Å, c = 5.628 Å, β = 103.0 °
   Mg: 6 O at 2.02–2.12 Å
   Fe: 6 O at 1.88–2.16 Å
   Co: 6 O at 1.87–1.93 Å
   O: 1 to 3 Co at 1.87–1.93 Å, 0 to 2 Mg at 2.02–2.12 Å, 0 to 2 Fe at 1.88–2.16 Å